Relaxed crystal structures (calculated, ±0.05 eV per atom)

Na3GaHf3P6O24
Space group P1 (No. 1), 111 atoms in the conventional cell
Cell: a = 8.722 Å, b = 8.729 Å, c = 22.206 Å, α = 90.21 °, β = 90.02 °, γ = 119.84 °
Na: neighbours 6 to 8 O at 2.31–2.79 Å
Hf: neighbours 6 O at 1.98–2.11 Å
Ga: neighbours 6 O at 1.90–2.07 Å
P: neighbours 4 O at 1.50–1.56 Å
O: neighbours 1 P at 1.50–1.56 Å, 0 to 1 Ga at 1.90–2.07 Å, 0 to 2 Na at 2.31–2.79 Å, 0 to 1 Hf at 1.98–2.11 Å
Volume 488.8 Å³ per formula unit, formation energy -107.97 eV per formula unit

K4W2Cl10O
Space group I4/mmm (No. 139), 34 atoms in the conventional cell
Cell: a = 7.033 Å, c = 17.477 Å
K ×4 at 0.5000 0.0000 0.2500; neighbours 12 Cl at 3.46–3.52 Å
K ×4 at 0.5000 0.0000 0.5000; neighbours 8 Cl at 3.17 Å, 2 O at 3.52 Å
W ×4 at 0.0000 0.0000 0.1069; neighbours 1 O at 1.87 Å, 5 Cl at 2.40 Å
Cl ×16 at 0.7419 0.2581 0.3879; neighbours 1 W at 2.41 Å, 4 K at 3.17–3.46 Å
Cl ×4 at 0.5000 0.5000 0.2555; neighbours 1 W at 2.40 Å, 4 K at 3.52 Å
O ×2 at 0.5000 0.5000 0.5000; neighbours 2 W at 1.87 Å, 4 K at 3.52 Å
Volume 432.2 Å³ per formula unit, formation energy -29.30 eV per formula unit

NbVCo6
Space group R3m (No. 160), 72 atoms in the conventional cell
Cell: a = 5.081 Å, c = 36.941 Å
Nb ×3 at 0.0000 0.0000 0.3902; neighbours 12 Co at 2.54–2.62 Å, 3 Nb at 3.51 Å, 3 V at 3.60 Å
Nb ×3 at 0.3333 0.6667 0.5576; neighbours 12 Co at 2.53–2.57 Å, 6 V at 3.48–3.62 Å
Nb ×3 at 0.6667 0.3333 0.4425; neighbours 12 Co at 2.54–2.59 Å, 3 Nb at 3.51 Å, 3 V at 3.63 Å
V ×3 at 0.0000 0.0000 0.6085; neighbours 12 Co at 2.46–2.55 Å, 3 Nb at 3.48 Å, 3 V at 3.64 Å
V ×3 at 0.6667 0.3333 0.3335; neighbours 12 Co at 2.51–2.54 Å, 3 Nb at 3.60 Å, 3 V at 3.64 Å
V ×3 at 0.0000 0.0000 0.5002; neighbours 12 Co at 2.53–2.54 Å, 6 Nb at 3.62 Å
Co ×9 at 0.6537 0.8268 0.4457; neighbours 8 Co at 2.44–2.64 Å, 1 V at 2.53 Å, 3 Nb at 2.54 Å
Co ×9 at 0.9877 0.4939 0.6123; neighbours 8 Co at 2.44–2.63 Å, 1 Nb at 2.53 Å, 3 V at 2.53–2.54 Å
Co ×9 at 0.0135 0.5067 0.3873; neighbours 8 Co at 2.44–2.64 Å, 1 V at 2.51 Å, 3 Nb at 2.54 Å
Co ×9 at 0.3420 0.1710 0.5557; neighbours 2 V at 2.46–2.54 Å, 8 Co at 2.47–2.61 Å, 2 Nb at 2.54 Å
Co ×9 at 0.5006 0.4994 0.5005; neighbours 8 Co at 2.49–2.55 Å, 2 V at 2.54 Å, 2 Nb at 2.57–2.59 Å
Co ×9 at 0.8362 0.1638 0.6653; neighbours 8 Co at 2.44–2.58 Å, 3 V at 2.54 Å, 1 Nb at 2.62 Å
Volume 91.8 Å³ per formula unit, formation energy -1.10 eV per formula unit

AuZn3
Space group P6_3/mmc (No. 194), 8 atoms in the conventional cell
Cell: a = 5.546 Å, c = 4.450 Å
Zn ×6 at 0.3330 0.1665 0.7500; neighbours 8 Zn at 2.74–2.78 Å, 4 Au at 2.74–2.77 Å
Au ×2 at 0.6667 0.3333 0.2500; neighbours 12 Zn at 2.74–2.77 Å
Volume 59.3 Å³ per formula unit, formation energy -0.75 eV per formula unit

MnIr2Ga
Space group Fm-3m (No. 225), 16 atoms in the conventional cell
Cell: a = 6.037 Å
Mn ×4 at 0.0000 0.5000 0.0000; neighbours 8 Ir at 2.61 Å, 6 Ga at 3.02 Å
Ga ×4 at 0.0000 0.0000 0.0000; neighbours 8 Ir at 2.61 Å, 6 Mn at 3.02 Å
Ir ×8 at 0.7500 0.7500 0.7500; neighbours 4 Mn at 2.61 Å, 4 Ga at 2.61 Å, 6 Ir at 3.02 Å
Volume 55.0 Å³ per formula unit, formation energy -1.75 eV per formula unit

LaTa2NO5
Space group Pc (No. 7), 36 atoms in the conventional cell
Cell: a = 7.655 Å, b = 5.481 Å, c = 11.125 Å, β = 90.02 °
La ×2 at 0.7453 0.7936 0.9649; neighbours 8 O at 2.42–2.61 Å
La ×2 at 0.2549 0.2902 0.5408; neighbours 6 O at 2.49–2.62 Å, 3 N at 2.53–3.43 Å
Ta ×2 at 0.0004 0.2902 0.8563; neighbours 6 O at 1.90–2.16 Å
Ta ×2 at 0.4900 0.2871 0.8502; neighbours 1 N at 1.86 Å, 5 O at 1.98–2.24 Å
Ta ×2 at 0.0086 0.7799 0.6438; neighbours 1 N at 1.88 Å, 5 O at 1.95–2.17 Å
Ta ×2 at 0.5058 0.7917 0.6459; neighbours 4 O at 1.93–2.20 Å, 2 N at 1.99–2.03 Å
N ×2 at 0.4487 0.1244 0.7064; neighbours 2 Ta at 1.86–1.99 Å, 1 La at 2.53 Å
N ×2 at 0.2485 0.7031 0.6475; neighbours 2 Ta at 1.88–2.03 Å, 2 La at 2.56–3.43 Å
O ×2 at 0.0342 0.0262 0.9744; neighbours 2 Ta at 1.97–2.17 Å, 2 La at 2.53–2.56 Å
O ×2 at 0.4658 0.0254 0.9718; neighbours 2 Ta at 1.98–2.20 Å, 2 La at 2.49 Å
O ×2 at 0.2459 0.4010 0.8767; neighbours 2 Ta at 1.99 Å, 1 La at 2.49 Å
O ×2 at 0.7524 0.2078 0.8575; neighbours 2 Ta at 1.95–2.06 Å, 1 La at 2.57 Å
O ×2 at 0.5603 0.6219 0.7927; neighbours 2 Ta at 1.93–2.02 Å, 1 La at 2.56 Å
O ×2 at 0.9398 0.6196 0.7925; neighbours 2 Ta at 1.95–2.00 Å, 1 La at 2.61 Å
O ×2 at 0.0491 0.1247 0.7101; neighbours 2 Ta at 1.90–2.05 Å, 1 La at 2.62 Å
O ×2 at 0.7510 0.8972 0.6203; neighbours 2 Ta at 1.98–2.09 Å, 1 La at 2.42 Å
O ×2 at 0.5359 0.5196 0.5246; neighbours 2 Ta at 2.02–2.24 Å, 2 La at 2.44–2.50 Å
O ×2 at 0.9634 0.5185 0.5237; neighbours 2 Ta at 1.99–2.16 Å, 2 La at 2.48–2.57 Å
Volume 116.7 Å³ per formula unit, formation energy -27.05 eV per formula unit

MgAlMoS4
Space group Imm2 (No. 44), 28 atoms in the conventional cell
Cell: a = 6.857 Å, b = 7.234 Å, c = 10.561 Å
Mg ×2 at 0.5000 0.0000 0.3855; neighbours 4 S at 2.37–2.41 Å
Mg ×2 at 0.0000 0.0000 0.1416; neighbours 4 S at 2.41 Å
Al ×4 at 0.0000 0.7406 0.4911; neighbours 6 S at 2.37–2.46 Å
Mo ×4 at 0.7043 0.5000 0.2510; neighbours 6 S at 2.38–2.59 Å, 1 Mo at 2.80 Å
S ×4 at 0.5000 0.7635 0.2244; neighbours 2 Mo at 2.38 Å, 1 Mg at 2.41 Å, 1 Al at 2.46 Å
S ×4 at 0.2426 0.5000 0.4844; neighbours 2 Al at 2.41 Å, 1 Mg at 2.42 Å, 1 Mo at 2.49 Å
S ×4 at 0.0000 0.7212 0.2672; neighbours 1 Al at 2.37 Å, 1 Mg at 2.41 Å, 2 Mo at 2.59 Å
S ×4 at 0.7219 0.5000 0.0183; neighbours 1 Mg at 2.37 Å, 2 Al at 2.43 Å, 1 Mo at 2.46 Å
Volume 131.0 Å³ per formula unit, formation energy -8.09 eV per formula unit

SmC2
Space group I4/mmm (No. 139), 6 atoms in the conventional cell
Cell: a = 3.742 Å, c = 6.311 Å
Sm ×2 at 0.0000 0.0000 0.0000; neighbours 10 C at 2.51–2.72 Å, 12 Sm at 3.74–4.12 Å
C ×4 at 0.0000 0.0000 0.6023; neighbours 1 C at 1.29 Å, 5 Sm at 2.51–2.72 Å
Volume 44.2 Å³ per formula unit, formation energy -0.99 eV per formula unit